Relaxed crystal structures (calculated, machine-learned potential, ±0.05 eV per atom)

CuNdS2
Space group P2_1/c (No. 14), 16 atoms in the conventional cell
Cell: a = 6.466 Å, b = 7.120 Å, c = 6.774 Å, β = 98.38 °
Nd ×4 at 0.1928 0.0516 0.8023
Cu ×4 at 0.5817 0.3404 0.0572
S ×4 at 0.9183 0.2724 0.9991
S ×4 at 0.5912 0.8870 0.7800
Volume 77.1 Å³ per formula unit, formation energy -6.69 eV per formula unit

K4ErH6P6ClO21
Space group P6_3/m (No. 176), 78 atoms in the conventional cell
Cell: a = 9.774 Å, c = 12.135 Å
K ×6 at 0.6727 0.9484 0.7500
K ×2 at 0.0000 0.0000 0.0000
Er ×2 at 0.6667 0.3333 0.7500
P ×12 at 0.8033 0.5203 0.0085
H ×12 at 0.6349 0.6133 0.8141
Cl ×2 at 0.0000 0.0000 0.7500
O ×12 at 0.8090 0.5252 0.8859
O ×12 at 0.9047 0.6614 0.0748
O ×12 at 0.6228 0.4524 0.0484
O ×6 at 0.5971 0.5442 0.7500
Volume 501.9 Å³ per formula unit, formation energy -90.62 eV per formula unit

Ce4SnO10
Space group Immm (No. 71), 30 atoms in the conventional cell
Cell: a = 3.774 Å, b = 5.328 Å, c = 18.814 Å
Ce ×4 at 0.0000 0.5000 0.5971
Ce ×4 at 0.5000 0.0000 0.6981
Sn ×2 at 0.5000 0.0000 0.5000
O ×8 at 0.5000 0.2489 0.8010
O ×8 at 0.0000 0.7426 0.9059
O ×4 at 0.5000 0.2659 0.0000
Volume 189.1 Å³ per formula unit, formation energy -50.03 eV per formula unit

YVF5
Space group Immm (No. 71), 14 atoms in the conventional cell
Cell: a = 4.112 Å, b = 6.820 Å, c = 8.292 Å
Y ×2 at 0.5000 0.5000 0.0000
V ×2 at 0.0000 0.0000 0.0000
F ×4 at 0.5000 0.8205 0.0000
F ×4 at 0.5000 0.5000 0.7400
F ×2 at 0.0000 0.5000 0.0000
Volume 116.3 Å³ per formula unit, formation energy -24.96 eV per formula unit

ErAuIn
Space group P-62m (No. 189), 9 atoms in the conventional cell
Cell: a = 7.598 Å, c = 3.889 Å
Er ×3 at 0.5980 0.0000 0.0000
In ×3 at 0.0000 0.2630 0.5000
Au ×2 at 0.6667 0.3333 0.5000
Au ×1 at 0.0000 0.0000 0.0000
Volume 64.8 Å³ per formula unit, formation energy -2.53 eV per formula unit

Fe3H9S2O15
Space group P1 (No. 1), 29 atoms in the conventional cell
Cell: a = 6.996 Å, b = 7.016 Å, c = 7.027 Å, α = 62.91 °, β = 62.29 °, γ = 62.95 °
Fe ×1 at 0.0014 0.0023 0.5022
Fe ×1 at 0.4970 0.0124 0.9964
Fe ×1 at 0.0012 0.5044 0.9927
H ×1 at 0.3072 0.7240 0.3042
H ×1 at 0.3071 0.3088 0.7156
H ×1 at 0.7180 0.3036 0.3052
H ×1 at 0.7026 0.2827 0.6994
H ×1 at 0.6901 0.7027 0.2811
H ×1 at 0.2838 0.6937 0.6857
H ×1 at 0.1488 0.9227 0.9664
H ×1 at 0.9429 0.0949 0.1052
H ×1 at 0.8941 0.9032 0.0648
S ×1 at 0.3063 0.3207 0.3045
S ×1 at 0.6805 0.6974 0.6944
O ×1 at 0.3922 0.4085 0.3910
O ×1 at 0.5963 0.6079 0.6079
O ×1 at 0.1647 0.1820 0.4951
O ×1 at 0.5002 0.1819 0.1642
O ×1 at 0.1677 0.5091 0.1651
O ×1 at 0.8214 0.8362 0.5037
O ×1 at 0.4852 0.8372 0.8351
O ×1 at 0.8164 0.5107 0.8362
O ×1 at 0.2675 0.8866 0.2634
O ×1 at 0.2620 0.2697 0.8791
O ×1 at 0.8834 0.2539 0.2477
O ×1 at 0.7288 0.1257 0.7251
O ×1 at 0.7478 0.7548 0.1164
O ×1 at 0.1188 0.7386 0.7320
O ×1 at 0.9876 0.0064 0.0033
Volume 258.6 Å³ per formula unit, formation energy -40.95 eV per formula unit

Dy2Fe14Al3
Space group R-3m (No. 166), 57 atoms in the conventional cell
Cell: a = 8.489 Å, c = 12.592 Å
Dy ×6 at 0.3333 0.6667 0.3237
Al ×9 at 0.8333 0.6667 0.1667
Fe ×18 at 0.9640 0.3333 0.3333
Fe ×18 at 0.1682 0.3364 0.1755
Fe ×6 at 0.3333 0.6667 0.5737
Volume 262.0 Å³ per formula unit, formation energy -1.45 eV per formula unit

LiSnHPO5
Space group P-1 (No. 2), 18 atoms in the conventional cell
Cell: a = 5.046 Å, b = 5.769 Å, c = 8.141 Å, α = 109.50 °, β = 103.85 °, γ = 96.95 °
Li ×2 at 0.0958 0.4509 0.8450
Sn ×1 at 0.5000 0.5000 0.5000
Sn ×1 at 0.0000 0.0000 0.0000
P ×2 at 0.5533 0.8545 0.2079
H ×2 at 0.9207 0.2473 0.2894
O ×2 at 0.9380 0.7033 0.7658
O ×2 at 0.6467 0.1267 0.3380
O ×2 at 0.3515 0.3309 0.7086
O ×2 at 0.6741 0.8111 0.0425
O ×2 at 0.2260 0.7821 0.1208
Volume 105.8 Å³ per formula unit, formation energy -18.81 eV per formula unit